# Crystal structures (calculated, ±1.2 kcal/mol per atom)

### TaVOs2
Space group Fm-3m (No. 225), 16 atoms in the conventional cell
Cell: a = 6.187 Å
Ta ×4 at 0.0000 0.5000 0.0000; neighbours 8 Os at 2.68 Å, 6 V at 3.09 Å
V ×4 at 0.5000 0.5000 0.0000; neighbours 8 Os at 2.68 Å, 6 Ta at 3.09 Å
Os ×8 at 0.7500 0.2500 0.2500; neighbours 4 V at 2.68 Å, 4 Ta at 2.68 Å, 6 Os at 3.09 Å
Volume 59.2 Å³ per formula unit, formation energy -21 kcal/mol

### Ta2WOs
Space group Fm-3m (No. 225), 16 atoms in the conventional cell
Cell: a = 6.372 Å
Ta ×8 at 0.7500 0.2500 0.7500; neighbours 4 W at 2.76 Å, 4 Os at 2.76 Å, 6 Ta at 3.19 Å
Os ×4 at 0.0000 0.5000 0.0000; neighbours 8 Ta at 2.76 Å, 6 W at 3.19 Å
W ×4 at 0.0000 0.0000 0.0000; neighbours 8 Ta at 2.76 Å, 6 Os at 3.19 Å
Volume 64.7 Å³ per formula unit, formation energy -31 kcal/mol

* * *

# Crystal structures (±5 kJ/mol per atom)

### YTaOs2
Space group Fm-3m (No. 225), 16 atoms in the conventional cell
Cell: a = 6.515 Å
Y ×4 at 0.5000 0.0000 0.5000; neighbours 8 Os at 2.82 Å, 6 Ta at 3.26 Å, 12 Y at 4.61 Å
Ta ×4 at 0.5000 0.5000 0.5000; neighbours 8 Os at 2.82 Å, 6 Y at 3.26 Å
Os ×8 at 0.7500 0.7500 0.7500; neighbours 4 Ta at 2.82 Å, 4 Y at 2.82 Å, 6 Os at 3.26 Å
Volume 69.1 Å³ per formula unit, formation energy -77 kJ/mol

---

### ZrTaOs2
Space group P4/mmm (No. 123), 4 atoms in the conventional cell
Cell: a = 4.548 Å, c = 3.183 Å
Zr ×1 at 0.0000 0.0000 0.0000; neighbours 8 Os at 2.78 Å, 2 Zr at 3.18 Å, 4 Ta at 3.22 Å
Ta ×1 at 0.5000 0.5000 0.0000; neighbours 8 Os at 2.78 Å, 2 Ta at 3.18 Å, 4 Zr at 3.22 Å
Os ×2 at 0.5000 0.0000 0.5000; neighbours 4 Ta at 2.78 Å, 4 Zr at 2.78 Å, 6 Os at 3.18–3.22 Å
Volume 65.8 Å³ per formula unit, formation energy -157 kJ/mol

---

### TcOs3
Space group P6_3/mmc (No. 194), 8 atoms in the conventional cell
Cell: a = 5.464 Å, c = 4.317 Å
Tc ×2 at 0.3333 0.6667 0.7500; neighbours 12 Os at 2.67–2.73 Å
Os ×6 at 0.1671 0.3343 0.2500; neighbours 4 Tc at 2.67–2.73 Å, 8 Os at 2.68–2.74 Å
Volume 55.8 Å³ per formula unit, formation energy -28 kJ/mol